# Crystal structures (calculated, from a machine-learned potential, ±5 kJ/mol per atom)

ScPd2In
Space group Fm-3m (No. 225), 16 atoms in the conventional cell
Cell: a = 6.465 Å
Sc ×4 at 0.0000 0.0000 0.0000; neighbours 8 Pd at 2.80 Å, 6 In at 3.23 Å
In ×4 at 0.5000 0.0000 0.0000; neighbours 8 Pd at 2.80 Å, 6 Sc at 3.23 Å
Pd ×8 at 0.2500 0.7500 0.2500; neighbours 4 In at 2.80 Å, 4 Sc at 2.80 Å, 6 Pd at 3.23 Å
Volume 67.6 Å³ per formula unit, formation energy -361 kJ/mol

ScPd2In
Space group P4/mmm (No. 123), 4 atoms in the conventional cell
Cell: a = 3.314 Å, c = 6.243 Å
Sc ×1 at 0.5000 0.5000 0.5000; neighbours 8 Pd at 2.81 Å, 2 In at 3.12 Å, 4 Sc at 3.31 Å
In ×1 at 0.5000 0.5000 0.0000; neighbours 8 Pd at 2.82 Å, 2 Sc at 3.12 Å, 4 In at 3.31 Å
Pd ×2 at 0.0000 0.0000 0.2516; neighbours 4 Sc at 2.81 Å, 4 In at 2.82 Å, 6 Pd at 3.10–3.31 Å
Volume 68.6 Å³ per formula unit, formation energy -327 kJ/mol

# Crystal structures (±1.2 kcal/mol per atom)

Pd17In4Se4
Space group I4/m (No. 87), 50 atoms in the conventional cell
Cell: a = 14.249 Å, c = 3.957 Å
In ×8 at 0.1614 0.1156 0.5000; neighbours 12 Pd at 2.77–2.90 Å
Pd ×8 at 0.3151 0.2492 0.5000; neighbours 1 Se at 2.43 Å, 6 Pd at 2.71–2.86 Å, 3 In at 2.78–2.90 Å
Pd ×8 at 0.2718 0.9548 0.5000; neighbours 2 Se at 2.52 Å, 2 In at 2.77 Å, 6 Pd at 2.78–2.82 Å
Pd ×8 at 0.3028 0.0920 0.0000; neighbours 3 Se at 2.56–2.71 Å, 4 Pd at 2.82–2.85 Å, 2 In at 2.84 Å
Pd ×8 at 0.4802 0.3629 0.5000; neighbours 8 Pd at 2.78–2.86 Å, 4 In at 2.78–2.84 Å
Pd ×2 at 0.5000 0.5000 0.0000; neighbours 8 Pd at 2.79 Å, 4 In at 2.83 Å
Se ×8 at 0.4287 0.1223 0.5000; neighbours 6 Pd at 2.43–2.71 Å
Volume 401.7 Å³ per formula unit, formation energy -278 kcal/mol

Pd8In2Se
Space group P4/mmm (No. 123), 11 atoms in the conventional cell
Cell: a = 3.982 Å, c = 10.910 Å
In ×2 at 0.5000 0.5000 0.8229; neighbours 12 Pd at 2.77–2.82 Å
Pd ×2 at 0.5000 0.0000 0.0000; neighbours 4 In at 2.77 Å, 8 Pd at 2.80 Å
Pd ×4 at 0.5000 0.0000 0.6399; neighbours 2 Se at 2.51 Å, 6 Pd at 2.79–2.82 Å, 2 In at 2.82 Å
Pd ×2 at 0.0000 0.0000 0.8194; neighbours 8 Pd at 2.79 Å, 4 In at 2.82 Å
Se ×1 at 0.0000 0.0000 0.5000; neighbours 8 Pd at 2.51 Å
Volume 173.0 Å³ per formula unit, formation energy -126 kcal/mol

SmPdIn
Space group P-62m (No. 189), 9 atoms in the conventional cell
Cell: a = 7.620 Å, c = 3.909 Å
Sm ×3 at 0.5896 0.0000 0.0000; neighbours 5 Pd at 3.02–3.13 Å, 6 In at 3.22–3.36 Å, 6 Sm at 3.91–3.99 Å
In ×3 at 0.2543 0.0000 0.5000; neighbours 4 Pd at 2.75–2.89 Å, 6 Sm at 3.22–3.36 Å, 2 In at 3.36 Å
Pd ×1 at 0.0000 0.0000 0.0000; neighbours 6 In at 2.75 Å, 3 Sm at 3.13 Å
Pd ×2 at 0.3333 0.6667 0.5000; neighbours 3 In at 2.89 Å, 6 Sm at 3.02 Å
Volume 65.5 Å³ per formula unit, formation energy -64 kcal/mol

SmPdIn2
Space group I4mm (No. 107), 80 atoms in the conventional cell
Cell: a = 13.752 Å, c = 9.109 Å
Sm ×8 at 0.5000 0.7817 0.1122; neighbours 5 Pd at 3.08–3.89 Å, 9 In at 3.13–3.42 Å, 3 Sm at 3.93–4.09 Å
Sm ×8 at 0.2031 0.7969 0.1248; neighbours 4 Pd at 3.03–3.20 Å, 10 In at 3.18–3.73 Å, 5 Sm at 4.09–4.91 Å
Sm ×2 at 0.0000 0.0000 0.5409; neighbours 4 Pd at 3.20 Å, 8 In at 3.28–3.38 Å, 6 Sm at 3.93–4.86 Å
Sm ×2 at 0.0000 0.0000 0.0073; neighbours 4 Pd at 2.99 Å, 8 In at 3.34–3.37 Å, 6 Sm at 4.09–4.86 Å
In ×16 at 0.6481 0.1414 0.8735; neighbours 3 Pd at 2.82–2.85 Å, 4 In at 3.00–3.45 Å, 4 Sm at 3.16–3.22 Å
In ×8 at 0.5000 0.8826 0.6348; neighbours 3 Pd at 2.73–2.80 Å, 6 In at 3.00–3.27 Å, 4 Sm at 3.41–3.73 Å
In ×8 at 0.3663 0.6337 0.2774; neighbours 3 Pd at 2.79–2.90 Å, 2 In at 3.13 Å, 6 Sm at 3.13–3.46 Å
In ×8 at 0.5000 0.6654 0.7809; neighbours 3 Pd at 2.77–2.90 Å, 5 Sm at 3.18–3.42 Å, 5 In at 3.22–3.45 Å
Pd ×4 at 0.5000 0.0000 0.8841; neighbours 8 In at 2.79–2.82 Å, 4 Sm at 3.65–3.89 Å
Pd ×8 at 0.6607 0.3393 0.9640; neighbours 5 In at 2.77–2.90 Å, 5 Sm at 3.03–3.20 Å
Pd ×8 at 0.5000 0.7164 0.4716; neighbours 6 In at 2.73–2.90 Å, 4 Sm at 2.99–3.40 Å
Volume 86.1 Å³ per formula unit, formation energy -75 kcal/mol

Sm2Pd2In
Space group P4/mbm (No. 127), 10 atoms in the conventional cell
Cell: a = 7.666 Å, c = 3.790 Å
Sm ×4 at 0.8259 0.3259 0.5000; neighbours 6 Pd at 2.86–3.02 Å, 4 In at 3.41 Å, 7 Sm at 3.77–4.01 Å
In ×2 at 0.5000 0.5000 0.0000; neighbours 4 Pd at 3.01 Å, 8 Sm at 3.41 Å
Pd ×4 at 0.8711 0.6289 0.0000; neighbours 1 Pd at 2.79 Å, 6 Sm at 2.86–3.02 Å, 2 In at 3.01 Å
Volume 111.4 Å³ per formula unit, formation energy -105 kcal/mol

SrPdIn
Space group Pnma (No. 62), 12 atoms in the conventional cell
Cell: a = 7.539 Å, b = 4.504 Å, c = 8.510 Å
Sr ×4 at 0.5326 0.2500 0.6779; neighbours 5 Pd at 3.16–3.27 Å, 6 In at 3.39–3.59 Å, 6 Sr at 3.81–4.50 Å
In ×4 at 0.6427 0.2500 0.0635; neighbours 4 Pd at 2.81–2.84 Å, 2 In at 3.30 Å, 6 Sr at 3.39–3.59 Å
Pd ×4 at 0.7757 0.2500 0.3757; neighbours 4 In at 2.81–2.84 Å, 5 Sr at 3.16–3.27 Å
Volume 72.3 Å³ per formula unit, formation energy -48 kcal/mol

SrPdIn2
Space group Cmcm (No. 63), 16 atoms in the conventional cell
Cell: a = 4.498 Å, b = 10.782 Å, c = 7.816 Å
Sr ×4 at 0.0000 0.0608 0.2500; neighbours 3 Pd at 3.02–3.27 Å, 10 In at 3.42–3.55 Å, 4 Sr at 4.12–4.50 Å
In ×8 at 0.0000 0.3489 0.4454; neighbours 3 Pd at 2.76–2.82 Å, 4 In at 3.06–3.37 Å, 5 Sr at 3.42–3.55 Å
Pd ×4 at 0.5000 0.2805 0.2500; neighbours 6 In at 2.76–2.82 Å, 3 Sr at 3.02–3.27 Å
Volume 94.8 Å³ per formula unit, formation energy -63 kcal/mol

TbPdIn2
Space group I4mm (No. 107), 80 atoms in the conventional cell
Cell: a = 13.627 Å, c = 9.071 Å
Tb ×2 at 0.0000 0.0000 0.4695; neighbours 4 Pd at 3.17 Å, 8 In at 3.25–3.33 Å, 6 Tb at 3.89–4.83 Å
Tb ×2 at 0.0000 0.0000 0.0019; neighbours 4 Pd at 2.95 Å, 8 In at 3.31–3.33 Å, 6 Tb at 4.05–4.83 Å
Tb ×8 at 0.2818 0.0000 0.3989; neighbours 5 Pd at 3.05–3.88 Å, 9 In at 3.10–3.40 Å, 3 Tb at 3.89–4.05 Å
Tb ×8 at 0.2970 0.7030 0.3862; neighbours 4 Pd at 3.00–3.20 Å, 10 In at 3.15–3.69 Å, 3 Tb at 4.05 Å
In ×16 at 0.6420 0.1489 0.6374; neighbours 3 Pd at 2.81–2.83 Å, 4 In at 2.98–3.43 Å, 4 Tb at 3.14–3.20 Å
In ×8 at 0.1643 0.0000 0.7297; neighbours 3 Pd at 2.76–2.88 Å, 5 Tb at 3.15–3.40 Å, 5 In at 3.17–3.43 Å
In ×8 at 0.1326 0.8674 0.2343; neighbours 3 Pd at 2.78–2.87 Å, 6 Tb at 3.10–3.45 Å, 2 In at 3.11 Å
In ×8 at 0.3825 0.0000 0.8751; neighbours 3 Pd at 2.72–2.78 Å, 6 In at 2.98–3.25 Å, 4 Tb at 3.38–3.69 Å
Pd ×8 at 0.2152 0.0000 0.0376; neighbours 6 In at 2.72–2.88 Å, 4 Tb at 2.95–3.40 Å
Pd ×8 at 0.8393 0.1607 0.5450; neighbours 5 In at 2.76–2.87 Å, 5 Tb at 3.00–3.20 Å
Pd ×4 at 0.5000 0.0000 0.6247; neighbours 8 In at 2.77–2.81 Å, 4 Tb at 3.61–3.88 Å
Volume 84.2 Å³ per formula unit, formation energy -75 kcal/mol